Mn3GaC polymorphs (computed, ±7 meV/atom)

1) Pm-3m, 57.1 Å³ per formula unit, energy above the lowest 0 meV/atom; a = 3.850 Å
   Mn (0.000, 0.500, 0.500): 2 C at 1.92 Å, 8 Mn at 2.72 Å, 4 Ga at 2.72 Å
   Ga (0.000, 0.000, 0.000): 12 Mn at 2.72 Å
   C (0.500, 0.500, 0.500): 6 Mn at 1.92 Å
2) Amm2, 59.0 Å³ per formula unit, energy above the lowest 22 meV/atom; a = 4.124 Å, b = 2.824 Å, c = 10.130 Å
   Mn (0.000, 0.000, 0.390): 2 C at 1.98 Å, 9 Mn at 2.65–2.96 Å, 4 Ga at 2.72 Å
   Mn (0.000, 0.500, 0.629): 2 C at 1.89 Å, 2 Ga at 2.46 Å, 9 Mn at 2.65–2.82 Å
   Mn (0.500, 0.000, 0.733): 2 C at 2.07 Å, 3 Ga at 2.66–2.79 Å, 10 Mn at 2.71–2.96 Å
   Ga (0.500, 0.500, 0.496): 9 Mn at 2.46–2.79 Å, 2 Ga at 2.82 Å
   C (0.000, 0.000, 0.753): 6 Mn at 1.89–2.07 Å

Mn3Ge polymorphs (±3 kJ/mol)

a) R-3m, 57.7 Å³ per formula unit, relative energy 86.2 kJ/mol; a = 2.800 Å, c = 25.473 Å
   Mn (0.667, 0.333, 0.584): 3 Ge at 2.66 Å, 9 Mn at 2.68–2.80 Å
   Mn (0.000, 0.000, 0.500): 12 Mn at 2.68–2.80 Å
   Ge (0.333, 0.667, 0.667): 6 Mn at 2.66 Å, 6 Ge at 2.80 Å

b) P6_3/mmc, 50.8 Å³ per formula unit, relative energy 10.5 kJ/mol; a = 5.252 Å, c = 4.256 Å
   Mn (0.164, 0.329, 0.750): 14 Mn at 2.59–3.72 Å, 4 Ge at 2.62 Å
   Ge (0.667, 0.333, 0.750): 12 Mn at 2.62 Å

c) Pm-3m, 51.6 Å³ per formula unit, relative energy 2.2 kJ/mol; a = 3.723 Å
   Mn (0.000, 0.500, 0.500): 14 Mn at 2.63–3.72 Å, 4 Ge at 2.63 Å
   Ge (0.000, 0.000, 0.000): 12 Mn at 2.63 Å

d) Fm-3m, 48.4 Å³ per formula unit, relative energy 0.0 kJ/mol; a = 5.786 Å
   Mn (0.250, 0.750, 0.750): 10 Mn at 2.51–2.89 Å, 4 Ge at 2.51 Å
   Mn (0.500, 0.500, 0.500): 8 Mn at 2.51 Å, 6 Ge at 2.89 Å
   Ge (0.000, 0.000, 0.000): 14 Mn at 2.51–2.89 Å